Crystal structures (calculated, from a machine-learned potential, ±0.05 eV per atom)

### KFe4Sb12
Space group Im-3 (No. 204), 34 atoms in the conventional cell
Cell: a = 9.148 Å
K ×2 at 0.5000 0.5000 0.5000; neighbours 12 Sb at 3.42 Å, 8 Fe at 3.96 Å
Fe ×8 at 0.2500 0.7500 0.2500; neighbours 6 Sb at 2.56 Å, 2 K at 3.96 Å
Sb ×24 at 0.0000 0.1598 0.6614; neighbours 2 Fe at 2.56 Å, 2 Sb at 2.92–2.95 Å, 1 K at 3.42 Å
Volume 382.7 Å³ per formula unit, formation energy -2.09 eV per formula unit

### KFe2Se2
Space group I4/mmm (No. 139), 10 atoms in the conventional cell
Cell: a = 3.821 Å, c = 14.305 Å
K ×2 at 0.5000 0.5000 0.5000; neighbours 8 Se at 3.34 Å
Fe ×4 at 0.5000 0.0000 0.7500; neighbours 4 Se at 2.50 Å
Se ×4 at 0.0000 0.0000 0.6373; neighbours 4 Fe at 2.50 Å, 4 K at 3.34 Å
Volume 104.4 Å³ per formula unit, formation energy -3.24 eV per formula unit

### K2Fe5Se5
Space group I4/m (No. 87), 48 atoms in the conventional cell
Cell: a = 8.548 Å, c = 14.351 Å
K ×8 at 0.8066 0.3838 0.0000; neighbours 8 Se at 3.27–3.46 Å
Fe ×16 at 0.4004 0.6995 0.2501; neighbours 4 Se at 2.48 Å
Fe ×4 at 0.0000 0.5000 0.2500; neighbours 4 Se at 2.48 Å
Se ×16 at 0.2001 0.6001 0.3604; neighbours 4 Fe at 2.48 Å, 3 K at 3.27–3.46 Å
Se ×4 at 0.0000 0.0000 0.3623; neighbours 4 Fe at 2.50 Å, 4 K at 3.43 Å
Volume 262.2 Å³ per formula unit, formation energy -7.10 eV per formula unit

### K3Fe2Se4
Space group Pnma (No. 62), 36 atoms in the conventional cell
Cell: a = 7.397 Å, b = 11.284 Å, c = 11.920 Å
K ×4 at 0.0813 0.2500 0.2639; neighbours 6 Se at 3.19–3.34 Å
K ×8 at 0.0693 0.4270 0.6359; neighbours 7 Se at 3.21–3.96 Å
Fe ×8 at 0.0528 0.3750 0.9675; neighbours 4 Se at 2.40–2.45 Å
Se ×8 at 0.1600 0.5586 0.8880; neighbours 2 Fe at 2.41–2.45 Å, 5 K at 3.24–3.57 Å
Se ×4 at 0.3004 0.2500 0.0333; neighbours 2 Fe at 2.44 Å, 6 K at 3.19–3.96 Å
Se ×4 at 0.4059 0.2500 0.6679; neighbours 2 Fe at 2.40 Å, 4 K at 3.21–3.30 Å
Volume 248.7 Å³ per formula unit, formation energy -8.79 eV per formula unit